# Crystal structures (computed, ±5 kJ/mol per atom)

CaLaI5
Space group Pnma (No. 62), 28 atoms in the conventional cell
Cell: a = 18.041 Å, b = 4.431 Å, c = 14.111 Å
Ca ×4 at 0.5887 0.7500 0.7490
La ×4 at 0.6599 0.7500 0.2432
I ×4 at 0.5112 0.2500 0.8644
I ×4 at 0.5585 0.2500 0.3659
I ×4 at 0.6609 0.2500 0.0850
I ×4 at 0.6662 0.2500 0.6341
I ×4 at 0.7378 0.7500 0.8610
Volume 282.0 Å³ per formula unit, formation energy -1187 kJ/mol

Sr3Sc
Space group I4/mmm (No. 139), 8 atoms in the conventional cell
Cell: a = 5.690 Å, c = 11.171 Å
Sr ×4 at 0.5000 0.0000 0.7500
Sr ×2 at 0.5000 0.5000 0.0000
Sc ×2 at 0.0000 0.0000 0.0000
Volume 180.8 Å³ per formula unit, formation energy 114 kJ/mol

---

# Crystal structures (±0.05 eV/atom)

### MgZn2Co2O6
Space group P-1 (No. 2), 11 atoms in the conventional cell
Cell: a = 5.006 Å, b = 5.229 Å, c = 5.490 Å, α = 69.04 °, β = 70.02 °, γ = 63.13 °
Mg ×1 at 0.5000 0.5000 0.5000; neighbours 6 O at 2.00–2.14 Å
Zn ×2 at 0.6650 0.7159 0.9384; neighbours 5 O at 1.99–2.12 Å
Co ×2 at 0.9342 0.8692 0.3431; neighbours 4 O at 1.81–2.02 Å
O ×2 at 0.9392 0.2450 0.3085; neighbours 2 Co at 1.92–2.02 Å, 1 Zn at 2.03 Å, 1 Mg at 2.12 Å
O ×2 at 0.6088 0.8794 0.2592; neighbours 1 Co at 1.81 Å, 2 Zn at 2.07–2.11 Å, 1 Mg at 2.14 Å
O ×2 at 0.2917 0.6035 0.2065; neighbours 1 Co at 1.81 Å, 2 Zn at 1.99–2.12 Å, 1 Mg at 2.00 Å
Volume 116.9 Å³ per formula unit, formation energy -1.606 eV/atom

### Nd3Ir4Sn13
Space group Pm-3n (No. 223), 40 atoms in the conventional cell
Cell: a = 9.646 Å
Nd ×6 at 0.5000 0.0000 0.7500; neighbours 12 Sn at 3.38–3.41 Å, 4 Ir at 3.41 Å, 2 Nd at 4.82 Å
Sn ×2 at 0.5000 0.5000 0.5000; neighbours 12 Sn at 3.31 Å
Sn ×24 at 0.6516 0.1926 0.5000; neighbours 2 Ir at 2.65 Å, 4 Sn at 2.92–3.31 Å, 3 Nd at 3.38–3.41 Å
Ir ×8 at 0.7500 0.2500 0.7500; neighbours 6 Sn at 2.65 Å, 3 Nd at 3.41 Å
Volume 448.8 Å³ per formula unit, formation energy -0.612 eV/atom
Same arrangement of atoms: Sm3Ru4Sn13, La3Ru4Sn13, Th3Rh4Sn13, Nd3Co4Sn13

### Mg2Ga
Space group Cm (No. 8), 12 atoms in the conventional cell
Cell: a = 10.858 Å, b = 3.158 Å, c = 7.243 Å, β = 93.08 °
Mg ×2 at 0.9952 0.0000 0.0130; neighbours 3 Ga at 2.78–2.84 Å, 9 Mg at 2.93–3.44 Å
Mg ×2 at 0.6292 0.0000 0.3523; neighbours 5 Ga at 2.82–3.15 Å, 6 Mg at 3.16–3.51 Å
Mg ×2 at 0.8711 0.5000 0.6238; neighbours 4 Ga at 2.80–3.01 Å, 7 Mg at 3.16–3.51 Å
Mg ×2 at 0.7272 0.0000 0.9381; neighbours 4 Ga at 2.83–2.92 Å, 8 Mg at 2.93–3.24 Å
Ga ×2 at 0.8455 0.5000 0.2378; neighbours 8 Mg at 2.80–3.15 Å
Ga ×2 at 0.5968 0.5000 0.6684; neighbours 8 Mg at 2.78–3.01 Å
Volume 62.0 Å³ per formula unit, formation energy -0.067 eV/atom

### HgO2
Space group C2/m (No. 12), 6 atoms in the conventional cell
Cell: a = 5.935 Å, b = 4.162 Å, c = 4.695 Å, β = 128.74 °
Hg ×2 at 0.5000 0.5000 0.0000; neighbours 6 O at 2.06–2.67 Å
O ×4 at 0.0580 0.5000 0.6935; neighbours 1 O at 1.49 Å, 3 Hg at 2.06–2.67 Å
Volume 45.2 Å³ per formula unit, formation energy -0.008 eV/atom